Crystal structures (calculated, from a machine-learned potential, ±0.03 eV per atom)

Na4Bi2B4SO16
Space group Fddd (No. 70), 216 atoms in the conventional cell, origin choice 2
Cell: a = 13.893 Å, b = 14.007 Å, c = 14.436 Å
Na ×16 at 0.1250 0.3288 0.6250
Na ×16 at 0.9208 0.1250 0.6250
Bi ×16 at 0.2500 0.5000 0.7500
B ×32 at 0.9670 0.2848 0.4611
S ×8 at 0.8750 0.8750 0.3750
O ×32 at 0.4796 0.8560 0.5255
O ×32 at 0.8128 0.8131 0.4325
O ×32 at 0.5289 0.7775 0.3876
O ×32 at 0.6443 0.9689 0.5264
Volume 351.2 Å³ per formula unit, formation energy -51.85 eV per formula unit

---

Na3BiBSiO7
Space group P2_1/m (No. 11), 26 atoms in the conventional cell
Cell: a = 5.266 Å, b = 6.845 Å, c = 9.191 Å, β = 90.31 °
Na ×2 at 0.2361 0.2500 0.4262
Na ×4 at 0.7495 0.0078 0.2578
Si ×2 at 0.2899 0.2500 0.0852
Bi ×2 at 0.2206 0.7500 0.1511
B ×2 at 0.2736 0.7500 0.4391
O ×2 at 0.6962 0.2500 0.4170
O ×2 at 0.0375 0.7500 0.3676
O ×2 at 0.4811 0.7500 0.3428
O ×4 at 0.1912 0.0665 0.1833
O ×2 at 0.5999 0.2500 0.0761
O ×2 at 0.8199 0.7500 0.0807
Volume 165.6 Å³ per formula unit, formation energy -28.30 eV per formula unit